Crystal structures (calculated, machine-learned potential, ±0.03 eV per atom)

### Ba3SrCu6Nd2O14
Space group Pmm2 (No. 25), 26 atoms in the conventional cell
Cell: a = 3.841 Å, b = 3.855 Å, c = 23.232 Å
Ba ×1; neighbours 10 O at 2.74–2.96 Å
Ba ×1; neighbours 10 O at 2.73–2.98 Å
Ba ×1; neighbours 10 O at 2.73–2.97 Å
Sr ×1; neighbours 10 O at 2.73–2.86 Å
Nd ×1; neighbours 8 O at 2.42–2.45 Å
Nd ×1; neighbours 8 O at 2.42–2.46 Å
Cu ×1; neighbours 5 O at 1.94–2.25 Å
Cu ×1; neighbours 5 O at 1.94–2.25 Å
Cu ×1; neighbours 5 O at 1.94–2.25 Å
Cu ×1; neighbours 5 O at 1.93–2.11 Å
Cu ×1; neighbours 4 O at 1.85–1.92 Å
Cu ×1; neighbours 4 O at 1.83–1.93 Å
O ×1; neighbours 2 Cu at 1.94 Å, 2 Nd at 2.45 Å, 2 Ba at 2.94 Å
O ×1; neighbours 2 Cu at 1.94 Å, 2 Nd at 2.42 Å, 2 Ba at 2.98 Å
O ×1; neighbours 2 Cu at 1.95 Å, 2 Nd at 2.42 Å, 2 Ba at 2.96 Å
O ×1; neighbours 2 Cu at 1.94 Å, 2 Nd at 2.44 Å, 2 Ba at 2.94 Å
O ×1; neighbours 2 Cu at 1.94 Å, 2 Nd at 2.42 Å, 2 Ba at 2.97 Å
O ×1; neighbours 2 Cu at 1.93 Å, 2 Nd at 2.46 Å, 2 Sr at 2.84 Å
O ×1; neighbours 2 Cu at 1.94 Å, 2 Nd at 2.44 Å, 2 Ba at 2.94 Å
O ×1; neighbours 2 Cu at 1.94 Å, 2 Nd at 2.43 Å, 2 Sr at 2.86 Å
O ×1; neighbours 2 Cu at 1.84–2.25 Å, 4 Ba at 2.74 Å
O ×1; neighbours 2 Cu at 1.85–2.25 Å, 4 Ba at 2.73 Å
O ×1; neighbours 2 Cu at 1.85–2.25 Å, 4 Ba at 2.73 Å
O ×1; neighbours 2 Cu at 1.83–2.11 Å, 4 Sr at 2.73 Å
O ×1; neighbours 2 Cu at 1.92 Å, 4 Ba at 2.86 Å
O ×1; neighbours 2 Cu at 1.93 Å, 2 Sr at 2.77 Å, 2 Ba at 2.92 Å
Volume 344.0 Å³ per formula unit, formation energy -54.10 eV per formula unit

---

### Ba5Sr2Cu5Nd8O25
Space group Pmc2_1 (No. 26), 90 atoms in the conventional cell
Cell: a = 5.773 Å, b = 6.675 Å, c = 33.373 Å
Ba ×2; neighbours 10 O at 2.89–3.00 Å
Ba ×2; neighbours 10 O at 2.85–2.94 Å
Ba ×2; neighbours 10 O at 2.89–2.93 Å
Ba ×2; neighbours 10 O at 2.88–2.98 Å
Ba ×2; neighbours 10 O at 2.89–2.98 Å
Sr ×2; neighbours 8 O at 2.41–2.64 Å
Sr ×2; neighbours 8 O at 2.45–2.63 Å
Nd ×2; neighbours 8 O at 2.27–2.64 Å
Nd ×2; neighbours 8 O at 2.28–2.64 Å
Nd ×2; neighbours 8 O at 2.38–2.58 Å
Nd ×2; neighbours 8 O at 2.32–2.57 Å
Nd ×2; neighbours 8 O at 2.30–2.58 Å
Nd ×2; neighbours 8 O at 2.29–2.59 Å
Nd ×2; neighbours 8 O at 2.32–2.58 Å
Nd ×2; neighbours 8 O at 2.27–2.64 Å
Cu ×2; neighbours 4 O at 1.90 Å
Cu ×2; neighbours 4 O at 1.82 Å
Cu ×2; neighbours 4 O at 1.92 Å
Cu ×2; neighbours 4 O at 1.92 Å
Cu ×2; neighbours 4 O at 1.92 Å
O ×2; neighbours 3 Nd at 2.42–2.47 Å, 1 Sr at 2.58 Å, 2 Ba at 2.89 Å
O ×2; neighbours 3 Nd at 2.40–2.46 Å, 1 Sr at 2.54 Å, 2 Ba at 2.89 Å
O ×2; neighbours 3 Nd at 2.43–2.48 Å, 1 Sr at 2.52 Å, 2 Ba at 2.89 Å
O ×2; neighbours 4 Nd at 2.44–2.48 Å, 2 Ba at 2.89 Å
O ×2; neighbours 3 Nd at 2.34–2.53 Å, 1 Sr at 2.59 Å, 2 Ba at 2.89 Å
O ×4; neighbours 1 Cu at 1.90 Å, 1 Sr at 2.41 Å, 2 Nd at 2.48–2.54 Å, 2 Ba at 2.90–2.95 Å
O ×4; neighbours 1 Cu at 1.83 Å, 3 Nd at 2.38–2.64 Å, 2 Ba at 2.93–3.00 Å
O ×4; neighbours 1 Cu at 1.92 Å, 3 Nd at 2.32–2.59 Å, 2 Ba at 2.91–2.94 Å
O ×4; neighbours 1 Cu at 1.92 Å, 2 Nd at 2.27–2.58 Å, 1 Sr at 2.63 Å, 2 Ba at 2.89–2.93 Å
O ×4; neighbours 1 Cu at 1.92 Å, 2 Nd at 2.28–2.57 Å, 1 Sr at 2.63 Å, 2 Ba at 2.88 Å
O ×4; neighbours 1 Cu at 1.92 Å, 2 Nd at 2.29–2.54 Å, 1 Sr at 2.64 Å, 2 Ba at 2.85–2.97 Å
O ×4; neighbours 1 Cu at 1.92 Å, 2 Nd at 2.30–2.55 Å, 1 Sr at 2.62 Å, 2 Ba at 2.87–2.94 Å
O ×4; neighbours 1 Cu at 1.92 Å, 3 Nd at 2.32–2.58 Å, 2 Ba at 2.92–2.98 Å
O ×4; neighbours 1 Cu at 1.91 Å, 3 Nd at 2.27–2.64 Å, 2 Ba at 2.91–2.98 Å
O ×4; neighbours 1 Cu at 1.82 Å, 1 Sr at 2.45 Å, 2 Nd at 2.58–2.61 Å, 2 Ba at 2.91–2.98 Å
Volume 643.0 Å³ per formula unit, formation energy -128.49 eV per formula unit

---

### Ba6Cu12Nd2YO24
Space group P2/m (No. 10), 45 atoms in the conventional cell
Cell: a = 11.601 Å, b = 3.854 Å, c = 13.710 Å, β = 98.11 °
Ba ×2; neighbours 10 O at 2.74–2.98 Å
Ba ×2; neighbours 10 O at 2.74–2.98 Å
Ba ×2; neighbours 10 O at 2.74–2.97 Å
Nd ×2; neighbours 8 O at 2.43–2.45 Å
Y ×1; neighbours 8 O at 2.39 Å
Cu ×2; neighbours 4 O at 1.83–1.94 Å
Cu ×2; neighbours 4 O at 1.83–1.94 Å
Cu ×2; neighbours 4 O at 1.83–1.94 Å
Cu ×2; neighbours 5 O at 1.93–2.26 Å
Cu ×2; neighbours 5 O at 1.94–2.23 Å
Cu ×2; neighbours 5 O at 1.94–2.26 Å
O ×2; neighbours 3 Cu at 1.87–1.94 Å, 2 Ba at 2.95 Å
O ×2; neighbours 3 Cu at 1.87–1.94 Å, 2 Ba at 2.95 Å
O ×2; neighbours 3 Cu at 1.87–1.94 Å, 2 Ba at 2.97 Å
O ×2; neighbours 2 Cu at 1.94 Å, 1 Y at 2.39 Å, 1 Nd at 2.45 Å, 2 Ba at 2.91–2.98 Å
O ×2; neighbours 2 Cu at 1.94 Å, 2 Nd at 2.45 Å, 2 Ba at 2.93 Å
O ×2; neighbours 2 Cu at 1.94 Å, 1 Y at 2.39 Å, 1 Nd at 2.45 Å, 2 Ba at 2.91–2.98 Å
O ×2; neighbours 2 Cu at 1.83–2.26 Å, 4 Ba at 2.74 Å
O ×2; neighbours 2 Cu at 1.83–2.23 Å, 4 Ba at 2.75 Å
O ×2; neighbours 2 Cu at 1.83–2.26 Å, 4 Ba at 2.74 Å
O ×2; neighbours 2 Cu at 1.95 Å, 2 Nd at 2.43 Å, 2 Ba at 2.92 Å
O ×2; neighbours 2 Cu at 1.95 Å, 2 Nd at 2.43 Å, 2 Ba at 2.93 Å
O ×2; neighbours 2 Cu at 1.93 Å, 2 Y at 2.39 Å, 2 Ba at 2.96 Å
Volume 606.9 Å³ per formula unit, formation energy -86.91 eV per formula unit

---

### BaCuNiYO5
Space group P4mm (No. 99), 9 atoms in the conventional cell
Cell: a = 3.824 Å, c = 7.508 Å
Ba ×1; neighbours 12 O at 2.71–3.05 Å
Y ×1; neighbours 8 O at 2.36–2.38 Å
Cu ×1; neighbours 5 O at 1.93–2.14 Å
Ni ×1; neighbours 5 O at 1.89–1.95 Å
O ×2; neighbours 2 Ni at 1.95 Å, 2 Y at 2.38 Å, 2 Ba at 3.05 Å
O ×2; neighbours 2 Cu at 1.93 Å, 2 Y at 2.36 Å, 2 Ba at 3.00 Å
O ×1; neighbours 1 Ni at 1.89 Å, 1 Cu at 2.14 Å, 4 Ba at 2.71 Å
Volume 109.8 Å³ per formula unit, formation energy -20.29 eV per formula unit